## Relaxed crystal structure (computed, ±3 kJ/mol per atom)

### Na3Sm9B8O27
Space group P-62m (No. 189), 47 atoms in the conventional cell
Cell: a = 8.654 Å, c = 8.307 Å
Na ×3 at 0.3356 0.0000 0.0000; neighbours 10 O at 2.36–3.05 Å
Sm ×6 at 0.6507 0.0000 0.2359; neighbours 9 O at 2.33–2.63 Å
Sm ×3 at 0.2801 0.0000 0.5000; neighbours 8 O at 2.33–2.58 Å
B ×2 at 0.0000 0.0000 0.2134; neighbours 3 O at 1.37 Å
B ×2 at 0.3333 0.6667 0.0000; neighbours 3 O at 1.39 Å
B ×4 at 0.3333 0.6667 0.3259; neighbours 3 O at 1.36 Å
O ×12 at 0.1758 0.5099 0.3183; neighbours 1 B at 1.36 Å, 3 Sm at 2.35–2.60 Å, 1 Na at 3.05 Å
O ×6 at 0.3218 0.5009 0.0000; neighbours 1 B at 1.39 Å, 2 Na at 2.41–2.57 Å, 2 Sm at 2.43 Å
O ×3 at 0.7431 0.0000 0.5000; neighbours 4 Sm at 2.33 Å
O ×6 at 0.1588 0.0000 0.2161; neighbours 1 B at 1.37 Å, 1 Na at 2.36 Å, 3 Sm at 2.58–2.63 Å
Volume 538.7 Å³ per formula unit, formation energy -14901 kJ/mol


## Relaxed crystal structure (±0.03 eV per atom)

Na2Tm2B2TeO10
Space group P2_1/c (No. 14), 34 atoms in the conventional cell
Cell: a = 6.247 Å, b = 9.844 Å, c = 6.669 Å, β = 103.99 °
Na ×4; neighbours 8 O at 2.30–2.93 Å
Tm ×4; neighbours 7 O at 2.17–2.42 Å
B ×4; neighbours 3 O at 1.34–1.41 Å
Te ×2; neighbours 6 O at 1.89–1.97 Å
O ×4; neighbours 1 B at 1.34 Å, 1 Tm at 2.17 Å, 2 Na at 2.30–2.88 Å
O ×4; neighbours 1 Te at 1.90 Å, 2 Tm at 2.26–2.33 Å, 1 Na at 2.57 Å
O ×4; neighbours 1 B at 1.41 Å, 1 Te at 1.97 Å, 2 Na at 2.49–2.55 Å
O ×4; neighbours 1 B at 1.37 Å, 2 Tm at 2.26–2.30 Å, 1 Na at 2.40 Å
O ×4; neighbours 1 Te at 1.89 Å, 2 Tm at 2.28–2.42 Å, 2 Na at 2.78–2.93 Å
Volume 199.0 Å³ per formula unit, formation energy -46.56 eV per formula unit